Relaxed crystal structure (calculated, machine-learned potential, ±0.03 eV per atom)

MgFe6O7F5
Space group P1 (No. 1), 19 atoms in the conventional cell
Cell: a = 5.632 Å, b = 5.822 Å, c = 7.535 Å, α = 108.11 °, β = 97.75 °, γ = 111.69 °
Mg ×1; neighbours 3 F at 1.92–2.09 Å, 3 O at 2.00–2.08 Å
Fe ×1; neighbours 4 O at 1.84–1.98 Å, 1 F at 2.27 Å
Fe ×1; neighbours 3 O at 2.01–2.03 Å, 3 F at 2.08–2.11 Å
Fe ×1; neighbours 3 O at 1.87–2.03 Å, 3 F at 1.92–2.15 Å
Fe ×1; neighbours 4 O at 1.87–1.96 Å, 1 F at 2.28 Å
Fe ×1; neighbours 4 O at 1.89–2.04 Å, 1 F at 1.96 Å
Fe ×1; neighbours 3 O at 1.88–1.98 Å, 3 F at 2.04–2.19 Å
O ×1; neighbours 3 Fe at 1.95–2.03 Å, 1 Mg at 2.00 Å
O ×1; neighbours 3 Fe at 1.89–1.95 Å
O ×1; neighbours 3 Fe at 1.87–2.01 Å
O ×1; neighbours 3 Fe at 1.84–1.98 Å
O ×1; neighbours 3 Fe at 1.96–2.04 Å, 1 Mg at 2.08 Å
O ×1; neighbours 3 Fe at 1.92–2.02 Å, 1 Mg at 2.04 Å
O ×1; neighbours 3 Fe at 1.88–1.94 Å
F ×1; neighbours 3 Fe at 1.96–2.15 Å
F ×1; neighbours 1 Mg at 1.92 Å, 2 Fe at 2.08 Å
F ×1; neighbours 2 Fe at 1.92–2.11 Å
F ×1; neighbours 1 Mg at 1.95 Å, 2 Fe at 2.04–2.09 Å
F ×1; neighbours 1 Mg at 2.09 Å, 3 Fe at 2.19–2.28 Å
Volume 209.3 Å³ per formula unit, formation energy -39.83 eV per formula unit

Relaxed crystal structure (±3 kJ/mol per atom)

MgFe8O8F8
Space group P1 (No. 1), 25 atoms in the conventional cell
Cell: a = 4.777 Å, b = 4.961 Å, c = 11.758 Å, α = 90.77 °, β = 90.26 °, γ = 91.89 °
Mg ×1 at 0.4817 0.9633 0.2536
Fe ×1 at 0.9634 0.9528 0.0053
Fe ×1 at 0.0442 0.0404 0.7531
Fe ×1 at 0.9428 0.9624 0.5026
Fe ×1 at 0.9596 0.3175 0.2642
Fe ×1 at 0.4415 0.5645 0.8713
Fe ×1 at 0.5118 0.4745 0.3915
Fe ×1 at 0.5390 0.4485 0.1080
Fe ×1 at 0.5546 0.4344 0.6307
O ×1 at 0.8043 0.1567 0.6317
O ×1 at 0.7578 0.1335 0.3775
O ×1 at 0.7747 0.1540 0.1255
O ×1 at 0.3100 0.3301 0.7532
O ×1 at 0.3432 0.3336 0.2459
O ×1 at 0.6980 0.6628 0.9950
O ×1 at 0.7122 0.6503 0.5115
O ×1 at 0.1896 0.8362 0.8793
F ×1 at 0.7957 0.1674 0.8794
F ×1 at 0.2621 0.3147 0.9972
F ×1 at 0.2743 0.2777 0.5108
F ×1 at 0.7123 0.6862 0.7530
F ×1 at 0.7422 0.6713 0.2394
F ×1 at 0.2020 0.8184 0.6274
F ×1 at 0.2362 0.8097 0.3748
F ×1 at 0.2466 0.8112 0.1254
Volume 278.4 Å³ per formula unit, formation energy -5090 kJ/mol